Crystal structures (calculated, ±5 kJ/mol per atom)

CsLiBr2
Space group P4/nmm (No. 129), 8 atoms in the conventional cell, origin choice 2
Cell: a = 5.104 Å, c = 9.785 Å
Cs ×2 at 0.7500 0.7500 0.2997; neighbours 9 Br at 3.56–3.89 Å
Li ×2 at 0.2500 0.2500 0.0838; neighbours 5 Br at 2.47–2.68 Å
Br ×2 at 0.7500 0.7500 0.6636; neighbours 1 Li at 2.47 Å, 5 Cs at 3.56–3.63 Å
Br ×2 at 0.7500 0.2500 0.0000; neighbours 4 Li at 2.68 Å, 4 Cs at 3.89 Å
Volume 127.5 Å³ per formula unit, formation energy -746 kJ/mol

Sr2Co2YO7
Space group Imma (No. 74), 48 atoms in the conventional cell
Cell: a = 5.334 Å, b = 23.005 Å, c = 5.335 Å
Sr ×8 at 0.0000 0.8304 0.5374; neighbours 10 O at 2.55–3.34 Å
Y ×4 at 0.5000 0.0000 0.0000; neighbours 8 O at 2.26–2.46 Å
Co ×8 at 0.5000 0.9143 0.4850; neighbours 5 O at 1.75–1.98 Å
O ×4 at 0.7500 0.7500 0.7500; neighbours 4 Sr at 2.55 Å
O ×8 at 0.7500 0.9458 0.2500; neighbours 2 Co at 1.97 Å, 2 Y at 2.26 Å, 2 Sr at 3.34 Å
O ×8 at 0.2500 0.9313 0.7500; neighbours 2 Co at 1.98 Å, 2 Y at 2.46 Å, 2 Sr at 2.91 Å
O ×8 at 0.0000 0.8388 0.0579; neighbours 1 Co at 1.75 Å, 4 Sr at 2.57–2.78 Å
Volume 163.7 Å³ per formula unit, formation energy -2614 kJ/mol

YbZnIn
Space group P6_3/mmc (No. 194), 6 atoms in the conventional cell
Cell: a = 4.714 Å, c = 7.122 Å
Yb ×2 at 0.0000 0.0000 0.5000; neighbours 6 In at 3.25 Å, 6 Zn at 3.25 Å, 2 Yb at 3.56 Å
Zn ×2 at 0.6667 0.3333 0.7500; neighbours 3 In at 2.72 Å, 6 Yb at 3.25 Å
In ×2 at 0.6667 0.3333 0.2500; neighbours 3 Zn at 2.72 Å, 6 Yb at 3.25 Å
Volume 68.5 Å³ per formula unit, formation energy -126 kJ/mol

PdH16C4N10S4O6
Space group P-1 (No. 2), 41 atoms in the conventional cell
Cell: a = 5.753 Å, b = 7.005 Å, c = 11.440 Å, α = 99.64 °, β = 101.13 °, γ = 102.29 °
H ×2 at 0.4959 0.2291 0.1826; neighbours 1 N at 1.02 Å
H ×2 at 0.0501 0.3413 0.8718; neighbours 1 N at 1.02 Å
H ×2 at 0.5929 0.2228 0.3362; neighbours 1 N at 1.01 Å
H ×2 at 0.1549 0.3983 0.5840; neighbours 1 N at 1.01 Å
H ×2 at 0.0767 0.1953 0.1071; neighbours 1 N at 1.01 Å
H ×2 at 0.2903 0.3851 0.7301; neighbours 1 N at 1.01 Å
H ×2 at 0.2677 0.7049 0.1804; neighbours 1 N at 1.02 Å
H ×2 at 0.8712 0.0798 0.1841; neighbours 1 N at 1.01 Å
Pd ×1 at 0.5000 0.0000 0.5000; neighbours 4 S at 2.33 Å
C ×2 at 0.0749 0.6421 0.3049; neighbours 2 N at 1.31 Å, 1 S at 1.75 Å
C ×2 at 0.2277 0.1488 0.2728; neighbours 2 N at 1.32 Å, 1 S at 1.72 Å
S ×2 at 0.1576 0.0925 0.4048; neighbours 1 C at 1.72 Å, 1 Pd at 2.33 Å
S ×2 at 0.3354 0.6582 0.4185; neighbours 1 C at 1.75 Å, 1 Pd at 2.33 Å
N ×2 at 0.5507 0.7416 0.0336; neighbours 3 O at 1.24–1.26 Å
N ×2 at 0.4557 0.2002 0.2616; neighbours 2 H at 1.01 Å, 1 C at 1.32 Å
N ×2 at 0.1441 0.4027 0.6715; neighbours 2 H at 1.01 Å, 1 C at 1.32 Å
N ×2 at 0.0438 0.1432 0.1812; neighbours 2 H at 1.01 Å, 1 C at 1.33 Å
N ×2 at 0.0975 0.6648 0.1957; neighbours 2 H at 1.02 Å, 1 C at 1.31 Å
O ×2 at 0.5771 0.7804 0.1472; neighbours 1 N at 1.26 Å
O ×2 at 0.2885 0.3217 0.0102; neighbours 1 N at 1.26 Å
O ×2 at 0.6311 0.2347 0.0353; neighbours 1 N at 1.24 Å
Volume 431.4 Å³ per formula unit, formation energy -1090 kJ/mol